## ThA2Si2 in I4/mmm (No. 139): A = Tc, Ru, Rh and Pd (computed, ±0.07 eV/atom)

compound,a (Å),c (Å),volume per formula unit (Å³),A–Si distance (Å),energy of formation (eV/atom)
ThTc2Si2,4.202,9.932,87.7,2.43,-0.682
ThRu2Si2,4.189,9.674,84.9,2.38,-0.944
ThRh2Si2,4.078,10.076,83.8,2.41,-1.122
ThPd2Si2,4.183,9.975,87.2,2.47,-1.000


## ThE2Si2 in I4/mmm (No. 139): E = Fe, Ru and Os

compound: ThFe2Si2, ThRu2Si2, ThOs2Si2
a (Å): 4.043, 4.189, 4.192
c (Å): 9.612, 9.674, 9.748
volume per formula unit (Å³): 78.5, 84.9, 85.6
E–Si distance (Å): 2.30, 2.38, 2.40
formation energy (eV/atom): -0.671, -0.944, -0.753